Relaxed crystal structure (calculated, ±0.05 eV/atom)

### C6H18N3OP
Space group P2_1/m (No. 11), 58 atoms in the conventional cell
Cell: a = 6.295 Å, b = 12.221 Å, c = 6.331 Å, β = 103.50 °
P ×2 at 0.8666 0.7500 0.5112
H ×4 at 0.8973 0.5027 0.2800
H ×4 at 0.7746 0.3834 0.1444
H ×4 at 0.8008 0.3987 0.4285
H ×4 at 0.8723 0.8490 0.9840
H ×4 at 0.7748 0.9722 0.8472
H ×4 at 0.5360 0.8580 0.1463
H ×4 at 0.5569 0.9208 0.4021
H ×4 at 0.6784 0.1583 0.7162
H ×4 at 0.6246 0.8496 0.7796
C ×4 at 0.8792 0.4145 0.2958
C ×4 at 0.7885 0.8839 0.8272
C ×4 at 0.4981 0.8486 0.3058
N ×4 at 0.9058 0.8636 0.6580
N ×2 at 0.5977 0.7500 0.4173
O ×2 at 0.9927 0.2500 0.6464
Volume 236.8 Å³ per formula unit, formation energy -0.259 eV/atom